Relaxed crystal structure (computed, ±0.7 kcal/mol per atom)

LaGaGe2O7
Space group P2_1/c (No. 14), 44 atoms in the conventional cell
Cell: a = 7.296 Å, b = 6.615 Å, c = 12.938 Å, β = 117.47 °
La ×4 at 0.7628 0.3545 0.0237; neighbours 9 O at 2.39–2.70 Å
Ga ×4 at 0.7843 0.3954 0.7674; neighbours 5 O at 1.85–2.00 Å
Ge ×4 at 0.7893 0.6565 0.5464; neighbours 4 O at 1.70–1.77 Å
Ge ×4 at 0.7018 0.9088 0.7826; neighbours 4 O at 1.74–1.80 Å
O ×4 at 0.5641 0.3725 0.8012; neighbours 1 Ge at 1.75 Å, 1 Ga at 1.86 Å, 1 La at 2.56 Å
O ×4 at 0.5923 0.8199 0.5201; neighbours 1 Ge at 1.70 Å, 2 La at 2.39–2.48 Å
O ×4 at 0.2220 0.6061 0.7780; neighbours 1 Ge at 1.74 Å, 1 Ga at 2.00 Å, 1 La at 2.53 Å
O ×4 at 0.7522 0.9945 0.9252; neighbours 2 Ge at 1.77–1.80 Å, 1 La at 2.69 Å
O ×4 at 0.7992 0.4508 0.6317; neighbours 1 Ge at 1.73 Å, 1 Ga at 1.85 Å, 1 La at 2.40 Å
O ×4 at 0.9942 0.8313 0.5827; neighbours 1 Ge at 1.77 Å, 1 Ga at 1.91 Å, 2 La at 2.56–2.70 Å
O ×4 at 0.8424 0.6840 0.8152; neighbours 1 Ge at 1.74 Å, 1 Ga at 1.99 Å, 1 La at 2.68 Å
Volume 138.5 Å³ per formula unit, formation energy -644 kcal/mol